## Crystal structures (calculated, ±0.05 eV/atom)

Pr2Ir3Ge5
Space group Ibam (No. 72), 40 atoms in the conventional cell
Cell: a = 10.176 Å, b = 11.836 Å, c = 6.022 Å
Pr ×8 at 0.2711 0.1328 0.5000; neighbours 10 Ge at 2.98–3.33 Å, 7 Ir at 3.14–3.51 Å, 4 Pr at 4.12–4.35 Å
Ge ×4 at 0.5000 0.0000 0.2500; neighbours 4 Ir at 2.51 Å, 4 Pr at 3.19 Å
Ge ×8 at 0.5000 0.7252 0.7500; neighbours 3 Ir at 2.46–2.67 Å, 2 Ge at 2.67 Å, 4 Pr at 3.24–3.33 Å
Ge ×8 at 0.8403 0.9003 0.0000; neighbours 3 Ir at 2.39–2.51 Å, 2 Ge at 2.67 Å, 4 Pr at 2.98–3.24 Å
Ir ×4 at 0.5000 0.5000 0.7500; neighbours 6 Ge at 2.51–2.67 Å, 2 Ir at 3.01 Å, 4 Pr at 3.51 Å
Ir ×8 at 0.6106 0.8592 0.0000; neighbours 5 Ge at 2.39–2.51 Å, 5 Pr at 3.14–3.46 Å
Volume 181.3 Å³ per formula unit, formation energy -0.825 eV/atom

PrIrGe
Space group Pnma (No. 62), 12 atoms in the conventional cell
Cell: a = 7.254 Å, b = 4.397 Å, c = 7.328 Å
Pr ×4 at 0.5104 0.2500 0.3199; neighbours 6 Ir at 3.03–3.53 Å, 6 Ge at 3.08–3.43 Å, 6 Pr at 3.44–4.40 Å
Ge ×4 at 0.1976 0.2500 0.6093; neighbours 4 Ir at 2.52–2.61 Å, 6 Pr at 3.08–3.43 Å
Ir ×4 at 0.8527 0.2500 0.5699; neighbours 4 Ge at 2.52–2.61 Å, 6 Pr at 3.03–3.53 Å, 2 Ir at 3.23 Å
Volume 58.4 Å³ per formula unit, formation energy -0.897 eV/atom

Sm4Ir13Ge9
Space group Pmmn (No. 59), 52 atoms in the conventional cell, origin choice 2
Cell: a = 3.972 Å, b = 11.212 Å, c = 19.344 Å
Sm ×4 at 0.2500 0.5605 0.7927; neighbours 6 Ge at 3.08–3.14 Å, 10 Ir at 3.16–3.52 Å, 4 Sm at 3.97–4.25 Å
Sm ×2 at 0.2500 0.7500 0.9778; neighbours 10 Ir at 3.05–3.47 Å, 6 Ge at 3.10 Å, 4 Sm at 3.97–4.16 Å
Sm ×2 at 0.2500 0.2500 0.4805; neighbours 6 Ge at 3.07–3.10 Å, 12 Ir at 3.14–3.48 Å, 2 Sm at 3.97 Å
Ge ×4 at 0.2500 0.0626 0.0813; neighbours 5 Ir at 2.41–2.47 Å, 4 Sm at 3.11–3.14 Å
Ge ×4 at 0.2500 0.5697 0.5846; neighbours 7 Ir at 2.42–2.60 Å, 2 Sm at 3.10 Å
Ge ×4 at 0.2500 0.6201 0.2693; neighbours 6 Ir at 2.46–2.59 Å, 2 Sm at 3.08 Å
Ge ×2 at 0.2500 0.7500 0.3987; neighbours 6 Ir at 2.45–2.59 Å, 2 Sm at 3.07 Å
Ge ×2 at 0.2500 0.2500 0.2669; neighbours 5 Ir at 2.42–2.47 Å, 4 Sm at 3.13 Å
Ge ×2 at 0.2500 0.2500 0.8990; neighbours 7 Ir at 2.45–2.54 Å, 2 Sm at 3.10 Å
Ir ×4 at 0.2500 0.0497 0.9535; neighbours 4 Ge at 2.45–2.48 Å, 4 Ir at 2.86–2.90 Å, 4 Sm at 3.28–3.39 Å
Ir ×4 at 0.2500 0.0663 0.3366; neighbours 4 Ge at 2.46–2.50 Å, 5 Ir at 2.77–2.93 Å, 3 Sm at 3.19–3.46 Å
Ir ×4 at 0.2500 0.1230 0.6448; neighbours 5 Ge at 2.45–2.59 Å, 6 Ir at 2.85–2.93 Å, 2 Sm at 3.48–3.52 Å
Ir ×4 at 0.2500 0.5587 0.4598; neighbours 4 Ge at 2.42–2.60 Å, 5 Ir at 2.77–2.93 Å, 3 Sm at 3.14–3.48 Å
Ir ×4 at 0.2500 0.6276 0.1424; neighbours 4 Ge at 2.44–2.54 Å, 5 Ir at 2.74–2.92 Å, 3 Sm at 3.16–3.47 Å
Ir ×2 at 0.2500 0.7500 0.6573; neighbours 4 Ge at 2.46 Å, 4 Ir at 2.86 Å, 4 Sm at 3.32–3.37 Å
Ir ×2 at 0.2500 0.2500 0.1421; neighbours 3 Ge at 2.41 Å, 6 Sm at 3.05–3.17 Å
Ir ×2 at 0.2500 0.2500 0.7723; neighbours 5 Ge at 2.45–2.59 Å, 6 Ir at 2.85–2.92 Å, 2 Sm at 3.50 Å
Volume 430.7 Å³ per formula unit, formation energy -0.711 eV/atom

Sm2Ir3Ge5
Space group Ibam (No. 72), 40 atoms in the conventional cell
Cell: a = 10.152 Å, b = 11.764 Å, c = 5.980 Å
Sm ×8 at 0.7277 0.1334 0.0000; neighbours 10 Ge at 2.95–3.32 Å, 7 Ir at 3.12–3.51 Å, 4 Sm at 4.08–4.33 Å
Ge ×4 at 0.5000 0.0000 0.2500; neighbours 4 Ir at 2.50 Å, 4 Sm at 3.17 Å
Ge ×8 at 0.5000 0.7239 0.7500; neighbours 3 Ir at 2.45–2.63 Å, 2 Ge at 2.66 Å, 4 Sm at 3.22–3.32 Å
Ge ×8 at 0.1612 0.9012 0.5000; neighbours 3 Ir at 2.37–2.50 Å, 2 Ge at 2.66 Å, 4 Sm at 2.95–3.22 Å
Ir ×8 at 0.3895 0.1415 0.0000; neighbours 5 Ge at 2.37–2.50 Å, 5 Sm at 3.12–3.44 Å
Ir ×4 at 0.5000 0.5000 0.7500; neighbours 6 Ge at 2.50–2.63 Å, 2 Ir at 2.99 Å, 4 Sm at 3.51 Å
Volume 178.5 Å³ per formula unit, formation energy -0.805 eV/atom

Sm3Ir4Ge13
Space group Pm-3n (No. 223), 40 atoms in the conventional cell
Cell: a = 8.970 Å
Sm ×6 at 0.0000 0.5000 0.7500; neighbours 12 Ge at 3.12–3.22 Å, 4 Ir at 3.17 Å, 2 Sm at 4.48 Å
Ge ×2 at 0.5000 0.5000 0.5000
Ge ×24 at 0.8059 0.3546 0.5000; neighbours 2 Ir at 2.48 Å, 1 Ge at 2.61 Å, 3 Sm at 3.12–3.22 Å
Ir ×8 at 0.7500 0.2500 0.7500; neighbours 6 Ge at 2.48 Å, 3 Sm at 3.17 Å
Volume 360.8 Å³ per formula unit, formation energy -0.560 eV/atom

SmIrGe
Space group Pnma (No. 62), 12 atoms in the conventional cell
Cell: a = 7.038 Å, b = 4.327 Å, c = 7.472 Å
Sm ×4 at 0.9976 0.2500 0.3125; neighbours 6 Ge at 3.02–3.44 Å, 6 Ir at 3.03–3.38 Å, 6 Sm at 3.54–4.33 Å
Ge ×4 at 0.2980 0.2500 0.6077; neighbours 4 Ir at 2.54–2.62 Å, 6 Sm at 3.02–3.44 Å
Ir ×4 at 0.1559 0.2500 0.9314; neighbours 4 Ge at 2.54–2.62 Å, 6 Sm at 3.03–3.38 Å, 2 Ir at 3.25 Å
Volume 56.9 Å³ per formula unit, formation energy -0.940 eV/atom

Tb2Ir3Ge3
Space group P4/mmm (No. 123), 8 atoms in the conventional cell
Cell: a = 3.100 Å, c = 14.200 Å
Tb ×2 at 0.0000 0.0000 0.7554; neighbours 5 Ir at 2.98–3.63 Å, 5 Ge at 3.08–3.47 Å, 8 Tb at 3.10–4.38 Å
Ge ×2 at 0.5000 0.5000 0.3969; neighbours 4 Ir at 2.64 Å, 4 Tb at 3.08 Å
Ge ×1 at 0.0000 0.0000 0.0000; neighbours 8 Ir at 2.63 Å, 2 Tb at 3.47 Å
Ir ×2 at 0.5000 0.5000 0.1025; neighbours 4 Ge at 2.63 Å, 5 Ir at 2.91–3.10 Å, 4 Tb at 2.98 Å
Ir ×1 at 0.0000 0.0000 0.5000; neighbours 8 Ge at 2.64 Å, 4 Ir at 3.10 Å, 2 Tb at 3.63 Å
Volume 136.5 Å³ per formula unit, formation energy -0.407 eV/atom

Tb5Ir4Ge10
Space group P4/mbm (No. 127), 38 atoms in the conventional cell
Cell: a = 12.872 Å, c = 4.316 Å
Tb ×2 at 0.5000 0.5000 0.0000; neighbours 12 Ge at 2.95–3.33 Å, 4 Ir at 3.17 Å, 2 Tb at 4.32 Å
Tb ×4 at 0.6743 0.1743 0.5000; neighbours 8 Ge at 2.91–3.09 Å, 4 Ir at 3.10 Å, 5 Tb at 3.80–4.32 Å
Tb ×4 at 0.8853 0.3853 0.5000; neighbours 10 Ge at 3.24–3.32 Å, 4 Ir at 3.31 Å, 6 Tb at 3.80–4.32 Å
Ge ×4 at 0.5671 0.0671 0.0000; neighbours 1 Ge at 2.44 Å, 2 Ir at 2.49 Å, 6 Tb at 2.91–3.24 Å
Ge ×8 at 0.6631 0.7004 0.0000; neighbours 2 Ir at 2.44–2.54 Å, 1 Ge at 2.49 Å, 5 Tb at 3.03–3.33 Å
Ge ×8 at 0.6566 0.5044 0.5000; neighbours 2 Ir at 2.45 Å, 2 Ge at 2.85 Å, 4 Tb at 2.95–3.32 Å
Ir ×8 at 0.7454 0.5208 0.0000; neighbours 5 Ge at 2.44–2.54 Å, 5 Tb at 3.10–3.31 Å
Volume 357.6 Å³ per formula unit, formation energy -0.847 eV/atom